Crystal structure (calculated, ±0.05 eV/atom)

La3ScBi5
Space group P6_3/mcm (No. 193), 18 atoms in the conventional cell
Cell: a = 9.746 Å, c = 6.500 Å
La ×6 at 0.0000 0.6179 0.2500; neighbours 9 Bi at 3.30–3.48 Å, 6 La at 3.98–4.94 Å, 2 Sc at 4.06 Å
Sc ×2 at 0.0000 0.0000 0.0000; neighbours 6 Bi at 3.01 Å, 2 Sc at 3.25 Å, 6 La at 4.06 Å
Bi ×6 at 0.0000 0.2603 0.2500; neighbours 2 Sc at 3.01 Å, 5 La at 3.30–3.48 Å
Bi ×4 at 0.3333 0.6667 0.5000; neighbours 2 Bi at 3.25 Å, 6 La at 3.45 Å
Volume 267.3 Å³ per formula unit, formation energy -1.069 eV/atom
Same arrangement of atoms: Pr3ZrSb5, U3TiSb5, MgLa3Bi5